Lowest-energy products of mixtures of solids, 0 K (computed)

Tb2Te3 + 15 PtTe → 2 TbPt3 + 9 PtTe2
Formation energies (kcal/mol): Tb2Te3 -188; PtTe -14; TbPt3 -90; PtTe2 -27.
ΔE = 2×(-90) + 9×(-27) − 1×(-188) − 15×(-14) = -25 ± 20 kcal/mol

BeSe + 2 Li → Be + Li2Se
Formation energies (kcal/mol): BeSe -49; Li 0; Be 0; Li2Se -101.
ΔE = 1×(0) + 1×(-101) − 1×(-49) − 2×(0) = -52 ± 4 kcal/mol

9 CoO + 2 Tl2O3 → 3 Co3O4 + Tl4O3
Formation energies (kcal/mol): CoO -55.6; Tl2O3 -97.7; Co3O4 -221.6; Tl4O3 -110.7.
ΔE = 3×(-221.6) + 1×(-110.7) − 9×(-55.6) − 2×(-97.7) ≈ -80 ± 11 kcal/mol

MnBr2 + Ga: no products of lower energy found

2 FeCl3 + Sn = 2 FeCl2 + SnCl2
Formation energies (eV): FeCl3 -4.24; Sn 0.00; FeCl2 -3.58; SnCl2 -3.46.
ΔE = 2×(-3.58) + 1×(-3.46) − 2×(-4.24) − 1×(0.00) = -2.14 ± 0.18 eV

2 ZnCl2 + Th = 2 Zn + ThCl4
Formation energies (eV): ZnCl2 -4.35; Th 0.00; Zn 0.00; ThCl4 -12.45.
ΔE = 2×(0.00) + 1×(-12.45) − 2×(-4.35) − 1×(0.00) = -3.75 ± 0.14 eV

Eu2O3 + Rh: no products of lower energy found

3 ReSe2 + 4 Cr → 3 Re + 2 Cr2Se3   -74 ± 11 kcal/mol
WTe2 + Ag2Te: no products of lower energy found
PtF4 + SnF4: no products of lower energy found
In2Se3 + Pm2Se3: no products of lower energy found

ScBr3 + Mn: no products of lower energy found
HoN + DyN: no products of lower energy found

Ca3N2 + Zn3N2 = Ca2ZnN2 + CaZn2N2   -1.96 ± 0.3 eV
ZrCl4 + LiCl: no products of lower energy found

ScF3 + Mo: no products of lower energy found

MoF6 + TlF3: no products of lower energy found

CaCl2 + NdCl3: no products of lower energy found